Crystal structure (calculated, ±0.03 eV/atom)

### MgCoTiV4O12
Space group C2 (No. 5), 38 atoms in the conventional cell
Cell: a = 11.048 Å, b = 8.576 Å, c = 5.331 Å, β = 114.14 °
Mg ×2 at 0.5000 0.2215 0.0000; neighbours 6 O at 2.03–2.25 Å
Ti ×2 at 0.5000 0.4224 0.5000; neighbours 6 O at 1.90–2.01 Å
V ×4 at 0.2907 0.9041 0.0162; neighbours 4 O at 1.69–1.76 Å
V ×4 at 0.2735 0.1122 0.4647; neighbours 5 O at 1.84–2.14 Å
Co ×2 at 0.5000 0.6059 0.0000; neighbours 6 O at 2.01–2.31 Å
O ×4 at 0.1171 0.9084 0.9039; neighbours 1 V at 1.76 Å, 1 Ti at 2.01 Å, 1 Mg at 2.25 Å, 1 Co at 2.31 Å
O ×4 at 0.3270 0.7242 0.9249; neighbours 2 V at 1.71–2.14 Å, 1 Co at 2.05 Å
O ×4 at 0.0974 0.0782 0.4084; neighbours 1 V at 1.87 Å, 1 Ti at 1.90 Å, 1 Co at 2.01 Å
O ×4 at 0.3492 0.0484 0.8710; neighbours 2 V at 1.72–2.05 Å, 1 Mg at 2.12 Å
O ×4 at 0.3491 0.9352 0.3594; neighbours 2 V at 1.69–1.92 Å
O ×4 at 0.3996 0.2662 0.5918; neighbours 1 V at 1.84 Å, 1 Ti at 1.93 Å, 1 Mg at 2.03 Å
Volume 230.5 Å³ per formula unit, formation energy -2.458 eV/atom